Crystal structures (calculated, ±0.05 eV per atom)

C2H5N3S2
Space group P2_1 (No. 4), 48 atoms in the conventional cell
Cell: a = 5.700 Å, b = 9.088 Å, c = 12.774 Å, β = 98.59 °
H ×2; neighbours 1 N at 1.03 Å
H ×2; neighbours 1 C at 1.08 Å
H ×2; neighbours 1 S at 1.34 Å
H ×2; neighbours 1 N at 1.02 Å
H ×2; neighbours 1 S at 1.34 Å
H ×2; neighbours 1 N at 1.02 Å
H ×2
H ×2; neighbours 1 N at 1.08 Å
H ×2; neighbours 1 N at 1.02 Å
H ×2
C ×2; neighbours 2 N at 1.16–1.34 Å
C ×2; neighbours 1 N at 1.21 Å, 1 S at 1.56 Å
C ×2; neighbours 1 N at 1.16 Å
C ×2; neighbours 1 H at 1.08 Å, 2 S at 1.63–1.76 Å
S ×2; neighbours 1 C at 1.56 Å
S ×2; neighbours 1 H at 1.34 Å, 1 N at 1.74 Å
S ×2; neighbours 1 H at 1.34 Å, 1 C at 1.76 Å
S ×2; neighbours 1 N at 1.56 Å, 1 C at 1.63 Å
N ×2; neighbours 1 H at 1.03 Å, 1 C at 1.34 Å, 1 N at 1.39 Å
N ×2; neighbours 1 C at 1.21 Å, 1 N at 1.39 Å
N ×2; neighbours 1 C at 1.16 Å
N ×2; neighbours 2 H at 1.02 Å, 1 S at 1.74 Å
N ×2; neighbours 1 H at 1.02 Å, 1 S at 1.56 Å
N ×2; neighbours 1 H at 1.08 Å, 1 C at 1.16 Å
Volume 163.6 Å³ per formula unit, formation energy 3.48 eV per formula unit

---

CH4N2S
Space group Pnma (No. 62), 96 atoms in the conventional cell
Cell: a = 7.195 Å, b = 25.018 Å, c = 5.581 Å
H ×8; neighbours 1 N at 1.01 Å
H ×8; neighbours 1 N at 1.02 Å
H ×8; neighbours 1 N at 1.01 Å
H ×8; neighbours 1 N at 1.01 Å
H ×8; neighbours 1 N at 1.01 Å
H ×8; neighbours 1 N at 1.01 Å
C ×4; neighbours 2 N at 1.33 Å, 1 S at 1.71 Å
C ×8; neighbours 2 N at 1.33 Å, 1 S at 1.71 Å
S ×4; neighbours 1 C at 1.71 Å
S ×8; neighbours 1 C at 1.71 Å
N ×8; neighbours 2 H at 1.01 Å, 1 C at 1.33 Å
N ×8; neighbours 2 H at 1.01 Å, 1 C at 1.33 Å
N ×8; neighbours 2 H at 1.01 Å, 1 C at 1.33 Å
Volume 83.7 Å³ per formula unit, formation energy -1.54 eV per formula unit

---

C2H6N4S
Space group C2/c (No. 15), 104 atoms in the conventional cell
Cell: a = 13.432 Å, b = 5.309 Å, c = 13.704 Å, β = 94.26 °
H ×8; neighbours 1 N at 1.01 Å
H ×8; neighbours 1 N at 1.01 Å
H ×8; neighbours 1 N at 1.01 Å
H ×8; neighbours 1 N at 1.02 Å
H ×8; neighbours 1 N at 1.01 Å
H ×8; neighbours 1 N at 1.01 Å
C ×8; neighbours 3 N at 1.33 Å
C ×8; neighbours 2 N at 1.33 Å, 1 S at 1.73 Å
S ×8; neighbours 1 C at 1.73 Å
N ×8; neighbours 2 C at 1.34 Å
N ×8; neighbours 2 H at 1.01 Å, 1 C at 1.34 Å
N ×8; neighbours 2 H at 1.01–1.02 Å, 1 C at 1.33 Å
N ×8; neighbours 2 H at 1.01 Å, 1 C at 1.33 Å
Volume 121.8 Å³ per formula unit, formation energy -1.79 eV per formula unit

---

CH4N2S
Space group Pmc2_1 (No. 26), 32 atoms in the conventional cell
Cell: a = 8.495 Å, b = 5.482 Å, c = 7.343 Å
H ×4; neighbours 1 N at 1.01 Å
H ×4; neighbours 1 N at 1.01 Å
H ×4; neighbours 1 N at 1.01 Å
H ×4; neighbours 1 N at 1.02 Å
C ×2; neighbours 2 N at 1.33 Å, 1 S at 1.71 Å
C ×2; neighbours 2 N at 1.33 Å, 1 S at 1.71 Å
S ×2; neighbours 1 C at 1.71 Å
S ×2; neighbours 1 C at 1.71 Å
N ×4; neighbours 2 H at 1.01 Å, 1 C at 1.33 Å
N ×4; neighbours 2 H at 1.01 Å, 1 C at 1.33 Å
Volume 85.5 Å³ per formula unit, formation energy -1.54 eV per formula unit

---

CH4N2S
Space group Pnma (No. 62), 32 atoms in the conventional cell
Cell: a = 7.381 Å, b = 8.534 Å, c = 5.391 Å
H ×8; neighbours 1 N at 1.01 Å
H ×8; neighbours 1 N at 1.01 Å
C ×4; neighbours 2 N at 1.33 Å, 1 S at 1.71 Å
S ×4; neighbours 1 C at 1.71 Å
N ×8; neighbours 2 H at 1.01 Å, 1 C at 1.33 Å
Volume 84.9 Å³ per formula unit, formation energy -1.53 eV per formula unit

---

C2H4N4S
Space group P2_1/c (No. 14), 44 atoms in the conventional cell
Cell: a = 3.847 Å, b = 10.710 Å, c = 11.060 Å, β = 104.75 °
H ×4; neighbours 1 N at 1.02 Å
H ×4; neighbours 1 N at 1.01 Å
H ×4; neighbours 1 N at 1.01 Å
H ×4; neighbours 1 N at 1.02 Å
C ×4; neighbours 3 N at 1.31–1.37 Å
C ×4; neighbours 2 N at 1.32 Å, 1 S at 1.74 Å
S ×4; neighbours 1 N at 1.67 Å, 1 C at 1.74 Å
N ×4; neighbours 2 C at 1.32–1.37 Å
N ×4; neighbours 1 C at 1.31 Å, 1 S at 1.67 Å
N ×4; neighbours 2 H at 1.01 Å, 1 C at 1.34 Å
N ×4; neighbours 2 H at 1.01 Å, 1 C at 1.37 Å
Volume 110.1 Å³ per formula unit, formation energy -0.38 eV per formula unit